# Crystal structures (computed, from a machine-learned potential, ±0.7 kcal/mol per atom)

Ba3PrRu2O9
Space group P6_3/mmc (No. 194), 30 atoms in the conventional cell
Cell: a = 5.866 Å, c = 14.562 Å
Ba ×4 at 0.6667 0.3333 0.0984; neighbours 12 O at 2.84–3.16 Å
Ba ×2 at 0.0000 0.0000 0.7500; neighbours 12 O at 2.93–2.95 Å
Pr ×2 at 0.0000 0.0000 0.0000; neighbours 6 O at 2.20 Å
Ru ×4 at 0.6667 0.3333 0.8344; neighbours 6 O at 1.96–2.01 Å, 1 Ru at 2.46 Å
O ×12 at 0.8246 0.6492 0.5884; neighbours 1 Ru at 1.96 Å, 1 Pr at 2.20 Å, 4 Ba at 2.94–3.16 Å
O ×6 at 0.9805 0.4902 0.7500; neighbours 2 Ru at 2.01 Å, 4 Ba at 2.84–2.93 Å
Volume 217.0 Å³ per formula unit, formation energy -841 kcal/mol

---

CaSn2F6
Space group P-1 (No. 2), 18 atoms in the conventional cell
Cell: a = 4.395 Å, b = 7.158 Å, c = 9.718 Å, α = 98.98 °, β = 101.53 °, γ = 92.69 °
Ca ×2 at 0.3974 0.2556 0.0524; neighbours 8 F at 2.29–2.43 Å
Sn ×2 at 0.3645 0.7918 0.2727; neighbours 5 F at 2.05–2.70 Å
Sn ×2 at 0.9888 0.7311 0.6333; neighbours 5 F at 2.03–2.66 Å
F ×2 at 0.9137 0.4449 0.6143; neighbours 3 Sn at 2.03–2.66 Å
F ×2 at 0.0571 0.7364 0.8544; neighbours 1 Sn at 2.10 Å, 2 Ca at 2.35–2.38 Å
F ×2 at 0.9017 0.7891 0.1785; neighbours 2 Sn at 2.05–2.70 Å, 1 Ca at 2.33 Å
F ×2 at 0.6123 0.0422 0.8890; neighbours 1 Sn at 2.13 Å, 2 Ca at 2.29–2.39 Å
F ×2 at 0.5321 0.3153 0.3063; neighbours 2 Sn at 2.13–2.49 Å, 1 Ca at 2.38 Å
F ×2 at 0.6397 0.4213 0.8968; neighbours 1 Sn at 2.06 Å, 2 Ca at 2.31–2.43 Å
Volume 147.5 Å³ per formula unit, formation energy -622 kcal/mol